Crystal structures (computed, ±0.03 eV per atom)

Ba2P7Cl
Space group P2_1/m (No. 11), 20 atoms in the conventional cell
Cell: a = 6.302 Å, b = 6.760 Å, c = 11.643 Å, β = 95.27 °
Ba ×2 at 0.7699 0.2500 0.9539
Ba ×2 at 0.5670 0.2500 0.3470
P ×2 at 0.9885 0.2500 0.5480
P ×4 at 0.8836 0.9973 0.1936
P ×2 at 0.6760 0.7500 0.2217
P ×2 at 0.3279 0.2500 0.5914
P ×4 at 0.8519 0.4235 0.6862
Cl ×2 at 0.6364 0.7500 0.9115
Volume 246.9 Å³ per formula unit, formation energy −9.64 eV per formula unit

BaPdCl4
Space group Pbcn (No. 60), 24 atoms in the conventional cell
Cell: a = 6.827 Å, b = 12.512 Å, c = 7.410 Å
Ba ×4 at 0.5000 0.3518 0.7500
Pd ×4 at 0.0000 0.5000 0.5000
Cl ×8 at 0.8908 0.6731 0.4688
Cl ×8 at 0.7947 0.0630 0.8932
Volume 158.2 Å³ per formula unit, formation energy −10.79 eV per formula unit

Ba2ScCl7
Space group P2_1/c (No. 14), 40 atoms in the conventional cell
Cell: a = 6.851 Å, b = 13.361 Å, c = 11.986 Å, β = 96.23 °
Ba ×4 at 0.7405 0.9244 0.1300
Ba ×4 at 0.2608 0.6617 0.9916
Sc ×4 at 0.2020 0.3690 0.7961
Cl ×4 at 0.0467 0.7665 0.2443
Cl ×4 at 0.7761 0.8042 0.5084
Cl ×4 at 0.5409 0.9999 0.6525
Cl ×4 at 0.0442 0.5100 0.1423
Cl ×4 at 0.5293 0.7439 0.2326
Cl ×4 at 0.3740 0.6244 0.4743
Cl ×4 at 0.8742 0.9393 0.8894
Volume 272.7 Å³ per formula unit, formation energy −27.70 eV per formula unit

Ba4Sm3Cl16
Space group P1 (No. 1), 46 atoms in the conventional cell
Cell: a = 11.202 Å, b = 11.208 Å, c = 11.235 Å, α = 72.25 °, β = 72.10 °, γ = 72.27 °
Ba ×1 at 0.2723 0.2729 0.2727
Ba ×1 at 0.7357 0.7304 0.7322
Ba ×1 at 0.3216 0.0817 0.8712
Ba ×1 at 0.8745 0.3204 0.0781
Ba ×1 at 0.0815 0.8707 0.3221
Ba ×1 at 0.6790 0.9202 0.1275
Ba ×1 at 0.1294 0.6778 0.9185
Ba ×1 at 0.9228 0.1294 0.6794
Sm ×1 at 0.4601 0.6235 0.1482
Sm ×1 at 0.1487 0.4602 0.6249
Sm ×1 at 0.6214 0.1490 0.4606
Sm ×1 at 0.5387 0.3763 0.8510
Sm ×1 at 0.8510 0.5398 0.3763
Sm ×1 at 0.3765 0.8505 0.5396
Cl ×1 at 0.2495 0.8071 0.0593
Cl ×1 at 0.0577 0.2394 0.8166
Cl ×1 at 0.8054 0.0610 0.2491
Cl ×1 at 0.7489 0.1952 0.9389
Cl ×1 at 0.9386 0.7516 0.1922
Cl ×1 at 0.1978 0.9386 0.7508
Cl ×1 at 0.1315 0.1290 0.1326
Cl ×1 at 0.8714 0.8727 0.8693
Cl ×1 at 0.5487 0.8367 0.9667
Cl ×1 at 0.9614 0.5489 0.8480
Cl ×1 at 0.8376 0.9705 0.5471
Cl ×1 at 0.4527 0.1624 0.0355
Cl ×1 at 0.0337 0.4519 0.1648
Cl ×1 at 0.1663 0.0347 0.4515
Cl ×1 at 0.3983 0.8078 0.2948
Cl ×1 at 0.2988 0.3938 0.8158
Cl ×1 at 0.8013 0.2998 0.3972
Cl ×1 at 0.6019 0.1912 0.7048
Cl ×1 at 0.7040 0.6014 0.1912
Cl ×1 at 0.1881 0.7146 0.6010
Cl ×1 at 0.3519 0.4893 0.0461
Cl ×1 at 0.0427 0.3501 0.4847
Cl ×1 at 0.4901 0.0448 0.3505
Cl ×1 at 0.6478 0.5117 0.9518
Cl ×1 at 0.9467 0.6541 0.5065
Cl ×1 at 0.5154 0.9483 0.6484
Cl ×1 at 0.2546 0.5575 0.3403
Cl ×1 at 0.3548 0.2468 0.5508
Cl ×1 at 0.5531 0.3488 0.2531
Cl ×1 at 0.7435 0.4462 0.6504
Cl ×1 at 0.6469 0.7418 0.4442
Cl ×1 at 0.4458 0.6493 0.7437
Volume 621.7 Å³ per formula unit, formation energy −65.84 eV per formula unit

Ba2TbCl7
Space group P2_1/c (No. 14), 40 atoms in the conventional cell
Cell: a = 6.761 Å, b = 15.472 Å, c = 10.469 Å, β = 90.64 °
Ba ×4 at 0.2365 0.2791 0.4491
Ba ×4 at 0.7646 0.4387 0.1754
Tb ×4 at 0.7181 0.1265 0.2161
Cl ×4 at 0.3642 0.0698 0.1214
Cl ×4 at 0.9892 0.1045 0.4153
Cl ×4 at 0.7947 0.9572 0.2128
Cl ×4 at 0.7877 0.3579 0.4653
Cl ×4 at 0.9911 0.2579 0.1956
Cl ×4 at 0.4980 0.2731 0.2022
Cl ×4 at 0.4970 0.1035 0.4291
Volume 273.7 Å³ per formula unit, formation energy −28.63 eV per formula unit

BaY2Cl8
Space group C2/c (No. 15), 44 atoms in the conventional cell
Cell: a = 16.699 Å, b = 9.551 Å, c = 10.129 Å, β = 117.21 °
Ba ×4 at 0.0000 0.9753 0.2500
Y ×8 at 0.7519 0.7129 0.2893
Cl ×8 at 0.6939 0.9499 0.1433
Cl ×8 at 0.6035 0.6006 0.0858
Cl ×8 at 0.6197 0.2275 0.2772
Cl ×8 at 0.6418 0.7186 0.4262
Volume 359.2 Å³ per formula unit, formation energy −29.54 eV per formula unit